Crystal structures (computed, from a machine-learned potential, ±5 kJ/mol per atom)

Ag2Sr2MgCuS2O2
Space group C2/m (No. 12), 20 atoms in the conventional cell
Cell: a = 24.882 Å, b = 3.983 Å, c = 3.983 Å, β = 98.56 °
Sr ×4 at 0.1294 0.0000 0.1187; neighbours 4 S at 2.82 Å
Mg ×2 at 0.5000 0.0000 0.5000; neighbours 4 O at 1.99 Å, 2 S at 3.07 Å
Cu ×2 at 0.5000 0.5000 0.0000; neighbours 4 O at 1.99 Å
Ag ×4 at 0.2294 0.5000 0.7341; neighbours 1 S at 2.58 Å
S ×4 at 0.3752 0.0000 0.3864; neighbours 1 Ag at 2.58 Å, 4 Sr at 2.82 Å, 1 Mg at 3.07 Å
O ×2 at 0.5000 0.5000 0.5000; neighbours 2 Cu at 1.99 Å, 2 Mg at 1.99 Å
O ×2 at 0.5000 0.0000 0.0000; neighbours 2 Mg at 1.99 Å, 2 Cu at 1.99 Å
Volume 195.2 Å³ per formula unit, formation energy -1355 kJ/mol

Co2ZnGa
Space group Fm-3m (No. 225), 16 atoms in the conventional cell
Cell: a = 5.729 Å
Zn ×4 at 0.5000 0.0000 0.0000; neighbours 8 Co at 2.48 Å, 6 Ga at 2.86 Å
Ga ×4 at 0.0000 0.0000 0.0000; neighbours 8 Co at 2.48 Å, 6 Zn at 2.86 Å
Co ×8 at 0.7500 0.2500 0.7500; neighbours 4 Ga at 2.48 Å, 4 Zn at 2.48 Å, 6 Co at 2.86 Å
Volume 47.0 Å³ per formula unit, formation energy -81 kJ/mol

LiFe2OF3
Space group R-3m (No. 166), 42 atoms in the conventional cell
Cell: a = 6.045 Å, c = 15.114 Å
Li ×6 at 0.3333 0.6667 0.8111; neighbours 3 F at 1.94 Å, 1 O at 1.98 Å
Fe ×9 at 0.5000 0.5000 0.0000; neighbours 2 O at 1.95 Å, 4 F at 2.22 Å
Fe ×3 at 0.6667 0.3333 0.8333; neighbours 6 F at 2.06 Å
O ×6 at 0.3333 0.6667 0.9424; neighbours 3 Fe at 1.95 Å, 1 Li at 1.98 Å
F ×18 at 0.8313 0.6626 0.9081; neighbours 1 Li at 1.94 Å, 3 Fe at 2.06–2.22 Å
Volume 79.7 Å³ per formula unit, formation energy -1548 kJ/mol

IrP3O9
Space group P-1 (No. 2), 26 atoms in the conventional cell
Cell: a = 5.002 Å, b = 6.961 Å, c = 10.305 Å, α = 98.45 °, β = 92.39 °, γ = 92.49 °
P ×2 at 0.4992 0.3262 0.6387; neighbours 4 O at 1.49–1.59 Å
P ×2 at 0.4739 0.0390 0.8172; neighbours 4 O at 1.49–1.59 Å
P ×2 at 0.2389 0.3156 0.2278; neighbours 4 O at 1.49–1.59 Å
Ir ×1 at 0.0000 0.0000 0.0000; neighbours 6 O at 2.04 Å
Ir ×1 at 0.0000 0.5000 0.5000; neighbours 6 O at 2.03 Å
O ×2 at 0.3302 0.8827 0.0726; neighbours 1 P at 1.49 Å, 1 Ir at 2.04 Å
O ×2 at 0.4552 0.8738 0.3117; neighbours 2 P at 1.57 Å
O ×2 at 0.6207 0.4749 0.7617; neighbours 2 P at 1.58–1.59 Å
O ×2 at 0.9148 0.7030 0.6536; neighbours 1 P at 1.49 Å, 1 Ir at 2.03 Å
O ×2 at 0.6614 0.3349 0.5214; neighbours 1 P at 1.49 Å, 1 Ir at 2.04 Å
O ×2 at 0.4908 0.1839 0.2302; neighbours 2 P at 1.58–1.59 Å
O ×2 at 0.9028 0.7259 0.9040; neighbours 1 P at 1.49 Å, 1 Ir at 2.04 Å
O ×2 at 0.8139 0.9284 0.1601; neighbours 1 P at 1.49 Å, 1 Ir at 2.04 Å
O ×2 at 0.7950 0.6523 0.3771; neighbours 1 P at 1.49 Å, 1 Ir at 2.04 Å
Volume 177.1 Å³ per formula unit, formation energy -2569 kJ/mol

Er2WO6
Space group P2/c (No. 13), 36 atoms in the conventional cell
Cell: a = 7.558 Å, b = 5.294 Å, c = 11.269 Å, β = 104.65 °
Er ×4 at 0.2994 0.1886 0.4220; neighbours 8 O at 2.22–3.15 Å
Er ×2 at 0.0000 0.6835 0.2500; neighbours 8 O at 2.31–2.40 Å
Er ×2 at 0.5000 0.7384 0.2500; neighbours 8 O at 2.24–2.51 Å
W ×4 at 0.2197 0.2536 0.1122; neighbours 6 O at 1.83–2.07 Å
O ×4 at 0.2848 0.4653 0.2720; neighbours 1 W at 2.07 Å, 3 Er at 2.22–2.40 Å
O ×4 at 0.4375 0.0359 0.1032; neighbours 1 W at 2.03 Å, 3 Er at 2.23–2.37 Å
O ×4 at 0.2108 0.9862 0.2288; neighbours 1 W at 1.94 Å, 3 Er at 2.31–2.51 Å
O ×4 at 0.1328 0.8498 0.4508; neighbours 1 W at 1.85 Å, 2 Er at 2.26–2.40 Å
O ×4 at 0.9883 0.6403 0.6112; neighbours 1 W at 1.83 Å, 2 Er at 2.30 Å
O ×4 at 0.3523 0.4776 0.5700; neighbours 1 W at 1.87 Å, 3 Er at 2.22–3.15 Å
Volume 109.1 Å³ per formula unit, formation energy -2883 kJ/mol

Ca2H2B8O15
Space group P-1 (No. 2), 54 atoms in the conventional cell
Cell: a = 6.401 Å, b = 9.291 Å, c = 9.973 Å, α = 117.07 °, β = 90.53 °, γ = 99.39 °
Ca ×2 at 0.0125 0.1745 0.7208; neighbours 10 O at 2.47–3.04 Å
Ca ×2 at 0.3247 0.1852 0.1709; neighbours 9 O at 2.37–3.01 Å
B ×2 at 0.2451 0.9382 0.7796; neighbours 4 O at 1.44–1.51 Å
B ×2 at 0.2652 0.5318 0.8458; neighbours 3 O at 1.34–1.39 Å
B ×2 at 0.0810 0.4041 0.1247; neighbours 3 O at 1.34–1.38 Å
B ×2 at 0.4423 0.8442 0.1902; neighbours 3 O at 1.35–1.39 Å
B ×2 at 0.2886 0.7373 0.5205; neighbours 3 O at 1.36 Å
B ×2 at 0.4211 0.6099 0.2592; neighbours 4 O at 1.45 Å
B ×2 at 0.2295 0.8285 0.9746; neighbours 4 O at 1.42–1.50 Å
B ×2 at 0.0684 0.1958 0.4233; neighbours 4 O at 1.45–1.51 Å
H ×2 at 0.3259 0.1449 0.5039; neighbours 1 O at 0.97 Å
H ×2 at 0.3399 0.3665 0.4946; neighbours 1 O at 0.97 Å
O ×2 at 0.3621 0.4014 0.7830; neighbours 2 B at 1.34–1.46 Å, 1 Ca at 2.66 Å
O ×2 at 0.0234 0.9131 0.7301; neighbours 2 B at 1.44 Å, 2 Ca at 2.48–2.64 Å
O ×2 at 0.1759 0.0979 0.4797; neighbours 1 H at 0.97 Å, 1 B at 1.51 Å, 2 Ca at 2.47–2.49 Å
O ×2 at 0.9991 0.7604 0.9521; neighbours 2 B at 1.36–1.48 Å, 2 Ca at 2.63–3.04 Å
O ×2 at 0.3016 0.9113 0.1386; neighbours 2 B at 1.39–1.48 Å, 2 Ca at 2.39–2.68 Å
O ×2 at 0.3391 0.7243 0.2210; neighbours 2 B at 1.36–1.45 Å, 1 Ca at 2.55 Å
O ×2 at 0.2878 0.4465 0.1761; neighbours 2 B at 1.34–1.46 Å, 1 Ca at 2.45 Å
O ×2 at 0.2789 0.9535 0.9286; neighbours 2 B at 1.42 Å, 2 Ca at 2.37–3.01 Å
O ×2 at 0.3514 0.6932 0.8965; neighbours 2 B at 1.36–1.50 Å, 1 Ca at 2.45 Å
O ×2 at 0.0490 0.4833 0.8507; neighbours 2 B at 1.38 Å, 1 Ca at 2.52 Å
O ×2 at 0.2208 0.3266 0.4182; neighbours 1 H at 0.97 Å, 1 B at 1.45 Å, 1 Ca at 2.37 Å
O ×2 at 0.4327 0.6677 0.4221; neighbours 2 B at 1.37–1.46 Å
O ×2 at 0.0937 0.7453 0.4709; neighbours 2 B at 1.36–1.47 Å, 1 Ca at 2.47 Å
O ×2 at 0.3450 0.0993 0.7841; neighbours 2 B at 1.35–1.51 Å, 1 Ca at 2.51 Å
O ×2 at 0.3540 0.8083 0.6719; neighbours 2 B at 1.37–1.48 Å, 1 Ca at 2.55 Å
Volume 259.4 Å³ per formula unit, formation energy -7148 kJ/mol

---

### Nd3In4Ge
Space group I4/mcm (No. 140), 32 atoms in the conventional cell
Cell: a = 8.368 Å, c = 11.741 Å
Nd ×4 at 0.5000 0.5000 0.7500; neighbours 2 Ge at 2.94 Å, 8 In at 3.31 Å, 8 Nd at 4.29 Å
Nd ×8 at 0.6634 0.1634 0.0000; neighbours 8 In at 3.12–3.75 Å, 2 Ge at 3.13 Å, 9 Nd at 3.87–4.43 Å
In ×16 at 0.1438 0.6438 0.1816; neighbours 4 In at 2.89–3.40 Å, 6 Nd at 3.12–3.75 Å
Ge ×4 at 0.0000 0.0000 0.0000; neighbours 6 Nd at 2.94–3.13 Å
Volume 205.5 Å³ per formula unit, formation energy -544 kJ/mol
Same arrangement of atoms: La3In4Ge, Ce3In4Ge

---

### Na2UP2O9
Space group Pna2_1 (No. 33), 56 atoms in the conventional cell
Cell: a = 13.231 Å, b = 8.072 Å, c = 6.942 Å
Na ×4 at 0.0296 0.9791 0.5081; neighbours 7 O at 2.23–2.98 Å
Na ×4 at 0.6621 0.7664 0.2363; neighbours 7 O at 2.28–2.70 Å
U ×4 at 0.7012 0.2507 0.2438; neighbours 7 O at 1.78–2.45 Å
P ×4 at 0.9242 0.3445 0.2432; neighbours 4 O at 1.51–1.59 Å
P ×4 at 0.5984 0.2119 0.7438; neighbours 4 O at 1.50–1.62 Å
O ×4 at 0.1625 0.2881 0.9243; neighbours 1 P at 1.51 Å, 1 U at 2.30 Å, 1 Na at 2.70 Å
O ×4 at 0.8605 0.2939 0.0697; neighbours 1 P at 1.53 Å, 2 Na at 2.34–2.67 Å, 1 U at 2.45 Å
O ×4 at 0.5124 0.3326 0.7470; neighbours 1 P at 1.50 Å, 3 Na at 2.23–2.44 Å
O ×4 at 0.8558 0.3180 0.4154; neighbours 1 P at 1.51 Å, 1 Na at 2.28 Å, 1 U at 2.43 Å
O ×4 at 0.0431 0.4665 0.7281; neighbours 2 P at 1.59–1.62 Å
O ×4 at 0.2724 0.9656 0.7528; neighbours 1 U at 1.78 Å, 1 Na at 2.33 Å
O ×4 at 0.8239 0.9695 0.7396; neighbours 1 U at 1.80 Å, 2 Na at 2.40–2.72 Å
O ×4 at 0.9774 0.7505 0.7518; neighbours 1 P at 1.51 Å, 1 U at 2.36 Å, 2 Na at 2.60–2.82 Å
O ×4 at 0.3344 0.7686 0.0682; neighbours 1 P at 1.52 Å, 1 U at 2.31 Å, 2 Na at 2.58–2.98 Å
Volume 185.3 Å³ per formula unit, formation energy -3781 kJ/mol